Polymorphs of MgZnV2O6 (calculated, from a machine-learned potential, ±1.5 kcal/mol)

a) Cm, 130.5 Å³ per formula unit, relative energy 0.0 kcal/mol
   Mg: 6 O at 2.01–2.40 Å
   V: 5 O at 1.64–1.99 Å
   Zn: 4 O at 1.96–2.05 Å
   O: 1 to 3 V at 1.64–1.99 Å, 0 to 2 Zn at 1.96–2.05 Å, 0 to 2 Mg at 2.01–2.40 Å

b) C2/m, 112.6 Å³ per formula unit, relative energy 7.0 kcal/mol
   Mg: 6 O at 1.98–2.22 Å
   V: 5 O at 1.64–1.97 Å
   Zn: 2 O at 1.88 Å
   O: 0 to 1 Zn at 1.88 Å, 1 to 3 V at 1.64–1.97 Å, 0 to 2 Mg at 1.98–2.22 Å

c) Cm, 105.9 Å³ per formula unit, relative energy 14.3 kcal/mol
   Mg: 6 O at 1.96–2.23 Å
   V: 6 O at 1.63–2.33 Å
   Zn: 4 O at 1.94–2.08 Å
   O: 1 to 3 V at 1.63–2.33 Å, 0 to 2 Zn at 1.94–2.08 Å, 0 to 2 Mg at 1.96–2.23 Å


Polymorphs of MgZr (±7 meV/atom)

A) Pmma, 43.8 Å³ per formula unit, energy above the lowest 13 meV/atom; a = 5.129 Å, b = 3.144 Å, c = 5.434 Å
   Mg (0.750, 0.500, 0.822): 8 Zr at 3.11–3.14 Å, 4 Mg at 3.14–3.21 Å
   Zr (0.250, 0.000, 0.679): 8 Mg at 3.11–3.14 Å, 6 Zr at 3.14–4.33 Å
B) P-6m2, 44.3 Å³ per formula unit, energy above the lowest 9 meV/atom; a = 3.060 Å, c = 5.461 Å
   Mg (0.667, 0.333, 0.500): 6 Mg at 3.06 Å, 6 Zr at 3.25 Å
   Zr (0.333, 0.667, 0.000): 6 Zr at 3.06 Å, 6 Mg at 3.25 Å
C) R-3m, 44.6 Å³ per formula unit, energy above the lowest 1 meV/atom; a = 3.076 Å, c = 16.313 Å
   Mg (0.000, 0.000, 0.000): 6 Mg at 3.08 Å, 6 Zr at 3.25 Å
   Zr (0.667, 0.333, 0.833): 6 Zr at 3.08 Å, 6 Mg at 3.25 Å
D) Pm-3m, 42.9 Å³ per formula unit, energy above the lowest 0 meV/atom; a = 3.501 Å
   Mg (0.500, 0.500, 0.500): 8 Zr at 3.03 Å, 6 Mg at 3.50 Å
   Zr (0.000, 0.000, 0.000): 8 Mg at 3.03 Å, 6 Zr at 3.50 Å


Polymorphs of MgZr2H10S6O28 (±7 kcal/mol)

A) P1, 662.0 Å³ per formula unit, energy above the lowest 0.0 kcal/mol; a = 4.989 Å, b = 10.938 Å, c = 12.784 Å, α = 107.2 °, β = 90.0 °, γ = 96.3 °
   Mg: 6 O at 2.00–2.25 Å
   Zr: 7 O at 2.00–2.28 Å
   H: 1 O at 0.96–1.02 Å
   S: 4 O at 1.43–1.53 Å
   O: 0 to 1 S at 1.43–1.53 Å, 0 to 1 Zr at 2.00–2.28 Å, 0 to 1 Mg at 2.00–2.25 Å, 0 to 3 H at 0.96–1.02 Å
B) P1, 550.5 Å³ per formula unit, energy above the lowest 9.9 kcal/mol; a = 5.142 Å, b = 9.392 Å, c = 11.591 Å, α = 81.0 °, β = 87.8 °, γ = 85.0 °
   Mg: 5 O at 1.97–2.11 Å
   Zr: 7 O at 2.04–2.23 Å
   H: 1 O at 0.96–1.04 Å
   S: 4 O at 1.42–1.51 Å
   O: 0 to 1 S at 1.42–1.51 Å, 0 to 1 Zr at 2.04–2.23 Å, 0 to 1 Mg at 1.97–2.11 Å, 0 to 3 H at 0.96–1.04 Å
C) P1, 555.2 Å³ per formula unit, energy above the lowest 29.0 kcal/mol; a = 5.014 Å, b = 9.042 Å, c = 12.329 Å, α = 94.8 °, β = 91.3 °, γ = 94.3 °
   Mg: 5 O at 1.94–2.12 Å
   Zr: 7 O at 2.02–2.23 Å
   H: 1 O at 0.96–1.01 Å
   S: 4 O at 1.42–1.57 Å
   O: 0 to 1 S at 1.42–1.57 Å, 0 to 1 Zr at 2.02–2.23 Å, 0 to 1 Mg at 1.94–2.12 Å, 0 to 3 H at 0.96–1.01 Å
D) P1, 534.4 Å³ per formula unit, energy above the lowest 25.2 kcal/mol; a = 5.042 Å, b = 8.463 Å, c = 12.622 Å, α = 92.7 °, β = 90.4 °, γ = 96.7 °
   Mg: 6 O at 1.99–2.27 Å
   Zr: 7 O at 1.98–2.40 Å
   H: 1 O at 0.96–1.03 Å
   S: 4 O at 1.42–1.53 Å
   O: 0 to 1 S at 1.42–1.53 Å, 0 to 1 Zr at 1.98–2.40 Å, 0 to 1 Mg at 1.99–2.27 Å, 0 to 3 H at 0.96–1.03 Å


Polymorphs of MgZr2H12O4F12 (±20 kJ/mol)

A) C2, 290.8 Å³ per formula unit, energy above the lowest 5.8 kJ/mol
   Mg: 4 F at 1.88–1.89 Å
   Zr: 8 F at 2.17–2.26 Å
   H: 1 O at 0.99–1.02 Å
   O: 3 H at 0.99–1.02 Å
   F: 1 to 2 Zr at 2.17–2.26 Å, 0 to 1 Mg at 1.88–1.89 Å
B) P1, 288.4 Å³ per formula unit, energy above the lowest 0.0 kJ/mol
   Mg: 3 F at 1.88–1.95 Å, 2 O at 2.05–2.10 Å
   Zr: 8 F at 2.14–2.31 Å
   H: 0 to 1 O at 0.98–1.05 Å, 0 to 1 F at 0.98–1.00 Å
   O: 2 to 3 H at 0.98–1.05 Å, 0 to 1 Mg at 2.05–2.10 Å
   F: 1 to 2 Zr at 2.14–2.31 Å, 0 to 1 Mg at 1.88–1.95 Å, 0 to 1 H at 0.98–1.00 Å


Polymorphs of MgZr3U7O20

1) Cm, 400.7 Å³ per formula unit, energy above the lowest 11.1 kJ/mol; a = 33.126 Å, b = 3.722 Å, c = 6.510 Å, β = 93.0 °
   Mg: 6 O at 2.01–2.30 Å
   Zr: 7 to 8 O at 2.08–2.43 Å
   U: 8 O at 2.30–2.80 Å
   O: 0 to 2 Mg at 2.01–2.30 Å, 0 to 2 Zr at 2.08–2.43 Å, 2 to 4 U at 2.30–2.80 Å
2) Cm, 409.2 Å³ per formula unit, energy above the lowest 70.0 kJ/mol; a = 34.098 Å, b = 3.708 Å, c = 6.475 Å, β = 91.6 °
   Mg: 6 O at 2.01–2.53 Å
   Zr: 7 to 8 O at 2.08–2.45 Å
   U: 7 to 8 O at 2.25–2.77 Å
   O: 0 to 2 Zr at 2.08–2.45 Å, 1 to 4 U at 2.25–2.77 Å, 0 to 2 Mg at 2.01–2.53 Å
3) Cm, 424.7 Å³ per formula unit, energy above the lowest 40.7 kJ/mol; a = 35.212 Å, b = 3.717 Å, c = 6.516 Å, β = 95.1 °
   Mg: 4 O at 1.93–2.07 Å
   Zr: 7 to 8 O at 2.09–2.47 Å
   U: 7 to 8 O at 2.25–3.14 Å
   O: 0 to 2 Zr at 2.09–2.47 Å, 1 to 4 U at 2.25–3.14 Å, 0 to 2 Mg at 1.93–2.07 Å
4) Pm, 419.6 Å³ per formula unit, energy above the lowest 0.0 kJ/mol; a = 6.696 Å, b = 3.777 Å, c = 16.810 Å, β = 99.2 °
   Mg: 5 O at 1.91–2.13 Å
   Zr: 6 to 8 O at 2.00–2.35 Å
   U: 6 to 8 O at 2.20–3.20 Å
   O: 0 to 2 Mg at 1.91–2.13 Å, 0 to 2 Zr at 2.00–2.35 Å, 1 to 4 U at 2.20–3.20 Å


Polymorphs of MgZrMo2O8 (±7 meV/atom)

A) C2, 155.9 Å³ per formula unit, relative energy 0 meV/atom; a = 8.823 Å, b = 6.254 Å, c = 5.672 Å, β = 94.9 °
   Mg: 6 O at 2.05–2.17 Å
   Zr: 6 O at 2.04–2.19 Å
   Mo: 5 O at 1.82–2.06 Å, 1 Mo at 2.60 Å
   O: 1 to 2 Mo at 1.82–2.06 Å, 0 to 1 Mg at 2.05–2.17 Å, 0 to 1 Zr at 2.04–2.19 Å
B) Cm, 169.1 Å³ per formula unit, relative energy 4 meV/atom; a = 9.554 Å, b = 5.773 Å, c = 6.202 Å, β = 98.8 °
   Mg: 5 O at 1.94–2.09 Å
   Zr: 6 O at 1.98–2.24 Å
   Mo: 5 O at 1.75–2.24 Å
   O: 1 to 2 Mo at 1.75–2.24 Å, 0 to 1 Zr at 1.98–2.24 Å, 0 to 1 Mg at 1.94–2.09 Å